Crystal structures of KGeCl3 (calculated, machine-learned potential, ±3 kJ/mol)

a) Cm, 145.3 Å³ per formula unit, relative energy 7.3 kJ/mol
   K: 9 Cl at 3.20–3.87 Å
   Ge: 3 Cl at 2.28–2.32 Å
   Cl: 1 Ge at 2.32 Å, 3 K at 3.20–3.61 Å
   Cl: 1 Ge at 2.28 Å, 3 K at 3.50–3.87 Å

b) R3c, 144.8 Å³ per formula unit, relative energy 0.0 kJ/mol
   K: 6 Cl at 3.14–3.29 Å
   Ge: 3 Cl at 2.36 Å
   Cl: 1 Ge at 2.36 Å, 2 K at 3.14–3.29 Å

Crystal structures of KH2AsO4 (±5 kJ/mol)

1) Fdd2, 102.7 Å³ per formula unit, energy above the lowest 0.0 kJ/mol
   K: 8 O at 2.74–2.95 Å
   As: 4 O at 1.65–1.73 Å
   H: 1 O at 1.01 Å
   O: 1 H at 1.01 Å, 1 As at 1.73 Å, 2 K at 2.80–2.95 Å
   O: 1 As at 1.65 Å, 2 K at 2.74–2.89 Å

2) Cc, 102.8 Å³ per formula unit, energy above the lowest 0.5 kJ/mol
   K: 8 O at 2.71–3.01 Å
   As: 4 O at 1.65–1.73 Å
   H: 1 O at 1.01 Å
   H: 1 O at 1.01 Å
   O: 1 As at 1.65 Å, 2 K at 2.71–2.83 Å
   O: 1 H at 1.01 Å, 1 As at 1.73 Å, 2 K at 2.85–3.01 Å
   O: 1 H at 1.01 Å, 1 As at 1.73 Å, 2 K at 2.83–2.98 Å
   O: 1 As at 1.65 Å, 2 K at 2.72–2.85 Å

Crystal structures of KH3PNO3 (±1.4 kcal/mol)

1) P2_1/c, 103.9 Å³ per formula unit, relative energy 13.0 kcal/mol; a = 6.737 Å, b = 10.247 Å, c = 13.413 Å, β = 116.1 °
   K: 6 to 7 O at 2.65–3.24 Å, 0 to 1 N at 3.09 Å
   P: 2 O at 1.49–1.51 Å, 2 N at 1.66 Å
   H: 0 to 1 N at 1.02 Å, 0 to 1 O at 0.97 Å
   N: 1 H at 1.02 Å, 2 P at 1.66 Å, 0 to 1 K at 3.09 Å
   O: 0 to 1 P at 1.49–1.51 Å, 2 to 3 K at 2.65–3.24 Å, 0 to 2 H at 0.97 Å

2) P2_1/c, 105.9 Å³ per formula unit, relative energy 0.0 kcal/mol; a = 6.105 Å, b = 6.794 Å, c = 11.841 Å, β = 120.4 °
   K: 6 O at 2.66–2.79 Å
   P: 3 O at 1.51 Å, 1 N at 1.79 Å
   H: 1 N at 1.04 Å
   N: 3 H at 1.04 Å, 1 P at 1.79 Å
   O: 1 P at 1.51 Å, 2 K at 2.66–2.79 Å

Crystal structures of KH3Se2O6 (±7 meV/atom)

A) P2_1/c, 154.5 Å³ per formula unit, relative energy 0 meV/atom; a = 6.218 Å, b = 16.147 Å, c = 6.160 Å, β = 91.8 °
   K: 8 O at 2.69–2.97 Å
   H: 1 O at 0.99–1.02 Å
   Se: 3 O at 1.64–1.77 Å
   O: 1 Se at 1.64–1.77 Å, 0 to 2 K at 2.69–2.97 Å, 0 to 1 H at 0.99–1.02 Å

B) Pna2_1, 154.5 Å³ per formula unit, relative energy 3 meV/atom; a = 6.243 Å, b = 6.171 Å, c = 16.041 Å
   K: 8 O at 2.68–3.01 Å
   H: 1 O at 1.00–1.03 Å
   Se: 3 O at 1.65–1.77 Å
   O: 1 Se at 1.65–1.77 Å, 0 to 2 K at 2.68–3.01 Å, 0 to 1 H at 1.00–1.03 Å